Crystal structures (calculated, ±0.7 kcal/mol per atom)

Na8Mg3TiSi3S3O24
Space group P1 (No. 1), 126 atoms in the conventional cell
Cell: a = 8.912 Å, b = 8.931 Å, c = 21.445 Å, α = 89.18 °, β = 89.79 °, γ = 60.29 °
Na: neighbours 6 to 9 O at 2.21–3.04 Å
Mg: neighbours 5 to 6 O at 1.90–2.56 Å
Ti: neighbours 6 O at 1.78–2.27 Å
Si: neighbours 4 O at 1.58–1.70 Å
S: neighbours 4 O at 1.45–1.51 Å
O: neighbours 0 to 1 S at 1.45–1.51 Å, 0 to 1 Mg at 1.90–2.56 Å, 0 to 4 Na at 2.21–3.04 Å, 0 to 1 Si at 1.58–1.70 Å, 0 to 1 Ti at 1.78–2.27 Å
Volume 494.1 Å³ per formula unit, formation energy -2414 kcal/mol

Na6Mg6Ti2SiS11O48
Space group P1 (No. 1), 222 atoms in the conventional cell
Cell: a = 8.586 Å, b = 14.910 Å, c = 21.710 Å, α = 89.71 °, β = 89.85 °, γ = 89.94 °
Na: neighbours 6 to 9 O at 2.24–3.03 Å
Mg: neighbours 6 O at 1.89–2.18 Å
Ti: neighbours 6 O at 1.73–2.12 Å
Si: neighbours 4 O at 1.55–1.71 Å
S: neighbours 4 O at 1.44–1.52 Å
O: neighbours 0 to 1 S at 1.44–1.52 Å, 0 to 1 Mg at 1.89–2.18 Å, 0 to 3 Na at 2.24–3.03 Å, 0 to 1 Si at 1.55–1.71 Å, 0 to 1 Ti at 1.73–2.12 Å
Volume 926.4 Å³ per formula unit, formation energy -3798 kcal/mol

Na6Mg2Ti2Si3S3O24
Space group P1 (No. 1), 120 atoms in the conventional cell
Cell: a = 8.793 Å, b = 8.815 Å, c = 21.719 Å, α = 89.00 °, β = 89.89 °, γ = 60.33 °
Na: neighbours 5 to 9 O at 2.23–3.04 Å
Mg: neighbours 6 O at 1.86–2.47 Å
Ti: neighbours 6 O at 1.76–2.51 Å
Si: neighbours 4 O at 1.54–1.73 Å
S: neighbours 4 O at 1.43–1.52 Å
O: neighbours 0 to 1 Si at 1.54–1.73 Å, 0 to 1 Mg at 1.86–2.47 Å, 0 to 3 Na at 2.23–3.04 Å, 0 to 1 S at 1.43–1.52 Å, 0 to 1 Ti at 1.76–2.51 Å
Volume 487.5 Å³ per formula unit, formation energy -2308 kcal/mol

Na6MgTi7Si6S6O48
Space group P1 (No. 1), 222 atoms in the conventional cell
Cell: a = 8.622 Å, b = 14.984 Å, c = 21.742 Å, α = 89.77 °, β = 89.83 °, γ = 89.97 °
Na: neighbours 6 to 8 O at 2.21–2.98 Å
Mg: neighbours 6 O at 1.94–2.14 Å
Ti: neighbours 6 O at 1.74–2.26 Å
Si: neighbours 4 O at 1.55–1.68 Å
S: neighbours 4 O at 1.44–1.50 Å
O: neighbours 0 to 1 Si at 1.55–1.68 Å, 0 to 1 Ti at 1.74–2.26 Å, 0 to 1 S at 1.44–1.50 Å, 0 to 3 Na at 2.21–2.98 Å, 0 to 1 Mg at 1.94–2.14 Å
Volume 936.3 Å³ per formula unit, formation energy -4377 kcal/mol